Relaxed crystal structures (computed, machine-learned potential, ±0.03 eV per atom)

LiSrCr2Ti3O11
Space group P1 (No. 1), 72 atoms in the conventional cell
Cell: a = 5.704 Å, b = 9.783 Å, c = 13.743 Å, α = 89.98 °, β = 89.68 °, γ = 89.74 °
Sr: neighbours 12 O at 2.58–3.17 Å
Li: neighbours 4 O at 1.92–2.00 Å
Ti: neighbours 6 O at 1.83–2.21 Å, 0 to 1 Ti at 2.82 Å
Cr: neighbours 6 O at 1.81–2.07 Å
O: neighbours 1 to 2 Ti at 1.83–2.21 Å, 0 to 3 Sr at 2.58–3.17 Å, 0 to 2 Cr at 1.81–2.07 Å, 0 to 1 Li at 1.92–2.00 Å
Volume 191.7 Å³ per formula unit, formation energy -52.85 eV per formula unit

LiSrCrTi4O11
Space group Pnma (No. 62), 72 atoms in the conventional cell
Cell: a = 13.775 Å, b = 5.757 Å, c = 9.833 Å
Sr ×4 at 0.5939 0.7500 0.6025; neighbours 12 O at 2.62–3.09 Å
Li ×4 at 0.0413 0.7500 0.5814; neighbours 4 O at 1.92–1.97 Å
Ti ×8 at 0.6738 0.5003 0.1583; neighbours 6 O at 1.90–2.01 Å, 2 Ti at 2.87 Å
Ti ×4 at 0.3420 0.7500 0.5711; neighbours 6 O at 1.79–2.11 Å
Ti ×4 at 0.3374 0.7500 0.1152; neighbours 6 O at 1.82–2.21 Å, 1 Cr at 2.74 Å
Cr ×4 at 0.5039 0.7500 0.2680; neighbours 6 O at 1.96–1.99 Å, 1 Ti at 2.74 Å
O ×8 at 0.2468 0.5019 0.0000; neighbours 3 Ti at 1.90–2.21 Å, 1 Sr at 2.74 Å
O ×8 at 0.9095 0.5074 0.8265; neighbours 2 Ti at 1.96–2.01 Å, 1 Cr at 1.99 Å, 2 Sr at 2.98–3.09 Å
O ×8 at 0.9148 0.5236 0.3147; neighbours 1 Ti at 1.82 Å, 1 Cr at 1.97 Å, 1 Li at 1.97 Å, 1 Sr at 2.62 Å
O ×4 at 0.7466 0.7500 0.2382; neighbours 3 Ti at 1.91 Å
O ×4 at 0.2597 0.7500 0.7520; neighbours 3 Ti at 1.92–2.11 Å, 1 Sr at 2.69 Å
O ×4 at 0.5875 0.7500 0.1032; neighbours 1 Li at 1.92 Å, 2 Ti at 1.94 Å, 1 Cr at 1.99 Å
O ×4 at 0.4318 0.7500 0.4395; neighbours 1 Ti at 1.79 Å, 1 Cr at 1.96 Å, 3 Sr at 2.75–2.93 Å
O ×4 at 0.3990 0.7500 0.9299; neighbours 3 Ti at 1.96–2.01 Å, 1 Li at 1.96 Å
Volume 195.0 Å³ per formula unit, formation energy -56.44 eV per formula unit

LiSrCrTi4O11
Space group Pnma (No. 62), 72 atoms in the conventional cell
Cell: a = 13.703 Å, b = 5.760 Å, c = 9.846 Å
Sr ×4 at 0.5930 0.2500 0.8991; neighbours 12 O at 2.63–3.11 Å
Li ×4 at 0.5421 0.2500 0.5815; neighbours 4 O at 1.92–1.99 Å
Ti ×8 at 0.6706 0.0011 0.3333; neighbours 6 O at 1.90–2.02 Å, 2 Ti at 2.87–2.89 Å
Ti ×4 at 0.8348 0.2500 0.5670; neighbours 6 O at 1.84–2.06 Å
Ti ×4 at 0.4892 0.2500 0.2406; neighbours 6 O at 1.81–2.12 Å, 1 Cr at 2.76 Å
Cr ×4 at 0.8234 0.2500 0.1001; neighbours 6 O at 1.94–2.04 Å, 1 Ti at 2.76 Å
O ×4 at 0.5867 0.2500 0.3966; neighbours 1 Li at 1.92 Å, 3 Ti at 1.94–2.04 Å
O ×8 at 0.7433 0.0044 0.0000; neighbours 2 Ti at 1.93–2.02 Å, 1 Cr at 2.04 Å, 1 Sr at 2.69 Å
O ×4 at 0.8974 0.2500 0.9286; neighbours 2 Ti at 1.96 Å, 1 Cr at 1.97 Å, 1 Li at 1.99 Å
O ×4 at 0.7592 0.2500 0.7473; neighbours 3 Ti at 1.93–2.06 Å, 1 Sr at 2.72 Å
O ×8 at 0.9137 0.0243 0.1855; neighbours 1 Ti at 1.81 Å, 1 Li at 1.98 Å, 1 Cr at 1.98 Å, 1 Sr at 2.63 Å
O ×8 at 0.9111 0.0082 0.6759; neighbours 3 Ti at 1.91–2.12 Å, 2 Sr at 2.95–3.11 Å
O ×4 at 0.9350 0.2500 0.4419; neighbours 2 Ti at 1.84–1.94 Å, 3 Sr at 2.67–2.94 Å
O ×4 at 0.7478 0.2500 0.2662; neighbours 2 Ti at 1.90 Å, 1 Cr at 1.94 Å
Volume 194.3 Å³ per formula unit, formation energy -56.47 eV per formula unit

LiSr2CrZrO6
Space group P1 (No. 1), 11 atoms in the conventional cell
Cell: a = 5.617 Å, b = 5.709 Å, c = 5.733 Å, α = 118.77 °, β = 119.10 °, γ = 90.05 °
Sr ×1 at 0.2671 0.7644 0.5406; neighbours 12 O at 2.44–3.32 Å
Sr ×1 at 0.7023 0.1764 0.3991; neighbours 11 O at 2.40–3.34 Å
Li ×1 at 0.9336 0.5742 0.9528; neighbours 3 O at 1.74–1.82 Å
Zr ×1 at 0.4838 0.4947 0.9786; neighbours 6 O at 1.99–2.16 Å
Cr ×1 at 0.9947 0.0194 0.9812; neighbours 6 O at 1.94–2.08 Å
O ×1 at 0.7111 0.7923 0.9703; neighbours 1 Li at 1.77 Å, 1 Cr at 2.01 Å, 1 Zr at 2.16 Å, 3 Sr at 2.40–3.32 Å
O ×1 at 0.2809 0.2122 0.9835; neighbours 1 Cr at 1.94 Å, 1 Zr at 1.99 Å, 4 Sr at 2.51–3.27 Å
O ×1 at 0.7717 0.7464 0.4870; neighbours 1 Cr at 2.08 Å, 1 Zr at 2.13 Å, 4 Sr at 2.64–3.04 Å
O ×1 at 0.2079 0.2786 0.4742; neighbours 1 Cr at 2.07 Å, 1 Zr at 2.12 Å, 4 Sr at 2.61–3.13 Å
O ×1 at 0.7757 0.2834 0.9347; neighbours 1 Li at 1.82 Å, 1 Cr at 1.98 Å, 1 Zr at 2.08 Å, 4 Sr at 2.63–3.20 Å
O ×1 at 0.2373 0.7643 0.0357; neighbours 1 Li at 1.74 Å, 1 Cr at 2.03 Å, 1 Zr at 2.09 Å, 4 Sr at 2.58–3.34 Å
Volume 134.0 Å³ per formula unit, formation energy -32.41 eV per formula unit

Li2CrTeO6
Space group P1 (No. 1), 10 atoms in the conventional cell
Cell: a = 4.960 Å, b = 4.981 Å, c = 5.202 Å, α = 61.90 °, β = 62.00 °, γ = 60.22 °
Li ×1 at 0.7255 0.7114 0.8468; neighbours 6 O at 1.91–2.35 Å
Li ×1 at 0.2123 0.2142 0.3668; neighbours 6 O at 1.94–2.23 Å
Cr ×1 at 0.0014 0.9976 0.0078; neighbours 6 O at 1.82–1.96 Å
Te ×1 at 0.5027 0.4958 0.5035; neighbours 6 O at 1.89–1.98 Å
O ×1 at 0.2517 0.8814 0.2361; neighbours 1 Cr at 1.82 Å, 2 Li at 1.97–2.35 Å, 1 Te at 1.98 Å
O ×1 at 0.6235 0.2694 0.2283; neighbours 1 Cr at 1.89 Å, 1 Te at 1.93 Å, 2 Li at 1.94–2.26 Å
O ×1 at 0.8737 0.6255 0.2308; neighbours 1 Cr at 1.91 Å, 1 Te at 1.92 Å, 2 Li at 1.96–2.23 Å
O ×1 at 0.1275 0.3789 0.7254; neighbours 1 Te at 1.89 Å, 2 Li at 1.91–2.17 Å, 1 Cr at 1.96 Å
O ×1 at 0.3790 0.7685 0.7278; neighbours 1 Te at 1.89 Å, 2 Li at 1.94–2.20 Å, 1 Cr at 1.95 Å
O ×1 at 0.7671 0.1216 0.7336; neighbours 1 Te at 1.89 Å, 2 Li at 1.93–2.23 Å, 1 Cr at 1.94 Å
Volume 93.7 Å³ per formula unit, formation energy -17.78 eV per formula unit

Li8Cr3TeO12
Space group P2 (No. 3), 24 atoms in the conventional cell
Cell: a = 4.935 Å, b = 8.424 Å, c = 4.949 Å, β = 90.28 °
Li ×1 at 0.0000 0.5836 0.5000; neighbours 6 O at 2.05–2.12 Å
Li ×1 at 0.0000 0.2931 0.5000; neighbours 6 O at 2.01–2.26 Å
Li ×1 at 0.5000 0.2539 0.5000; neighbours 6 O at 2.03–2.19 Å
Li ×1 at 0.5000 0.9210 0.5000; neighbours 6 O at 1.97–2.15 Å
Li ×1 at 0.0000 0.4510 0.0000; neighbours 6 O at 1.96–2.18 Å
Li ×1 at 0.0000 0.7332 0.0000; neighbours 6 O at 2.04–2.19 Å
Li ×1 at 0.5000 0.0689 0.0000; neighbours 6 O at 1.98–2.16 Å, 2 Te at 2.48 Å
Li ×1 at 0.5000 0.7549 0.0000; neighbours 6 O at 2.01–2.22 Å
Cr ×1 at 0.5000 0.5933 0.5000; neighbours 6 O at 1.90–1.96 Å
Cr ×1 at 0.5000 0.4270 0.0000; neighbours 6 O at 1.93–2.10 Å
Cr ×1 at 0.0000 0.9045 0.5000; neighbours 6 O at 1.93–2.07 Å
Te ×1 at 0.0000 0.0993 0.0000; neighbours 6 O at 1.90–1.94 Å, 2 Li at 2.48 Å
O ×2 at 0.7632 0.2532 0.8469; neighbours 1 Te at 1.90 Å, 1 Cr at 2.10 Å, 4 Li at 2.11–2.17 Å
O ×2 at 0.7822 0.9339 0.8327; neighbours 1 Te at 1.94 Å, 4 Li at 1.98–2.22 Å, 1 Cr at 1.99 Å
O ×2 at 0.7241 0.5842 0.8272; neighbours 2 Cr at 1.93–1.96 Å, 4 Li at 1.96–2.12 Å
O ×2 at 0.2840 0.4344 0.6660; neighbours 2 Cr at 1.90–1.96 Å, 4 Li at 2.01–2.18 Å
O ×2 at 0.2204 0.0837 0.6831; neighbours 1 Te at 1.92 Å, 1 Cr at 2.07 Å, 4 Li at 2.09–2.26 Å
O ×2 at 0.2591 0.7547 0.6445; neighbours 2 Cr at 1.93 Å, 4 Li at 1.97–2.19 Å
Volume 205.8 Å³ per formula unit, formation energy -50.39 eV per formula unit

Li4CrW2TeO12
Space group P1 (No. 1), 40 atoms in the conventional cell
Cell: a = 5.070 Å, b = 5.396 Å, c = 14.847 Å, α = 95.02 °, β = 90.41 °, γ = 90.01 °
Li ×1 at 0.0061 0.6020 0.3666; neighbours 6 O at 1.92–2.44 Å
Li ×1 at 0.0055 0.5903 0.8647; neighbours 6 O at 1.89–2.48 Å
Li ×1 at 0.4885 0.0078 0.1022; neighbours 4 O at 1.87–2.43 Å
Li ×1 at 0.4998 0.0697 0.5944; neighbours 6 O at 1.95–2.37 Å
Li ×1 at 0.9958 0.5776 0.5980; neighbours 6 O at 1.96–2.33 Å
Li ×1 at 0.9927 0.6090 0.0962; neighbours 6 O at 1.96–2.33 Å
Li ×1 at 0.5065 0.9298 0.9012; neighbours 6 O at 1.95–2.37 Å
Li ×1 at 0.5016 0.9833 0.3884; neighbours 3 O at 1.93 Å
Cr ×1 at 0.0079 0.0103 0.0004; neighbours 6 O at 1.95–2.01 Å
Cr ×1 at 0.9988 0.9984 0.5003; neighbours 6 O at 1.96–2.08 Å
Te ×1 at 0.5010 0.5227 0.2423; neighbours 5 O at 1.89–2.40 Å
Te ×1 at 0.4969 0.5109 0.7479; neighbours 6 O at 1.84–1.99 Å
W ×1 at 0.9926 0.0196 0.7502; neighbours 6 O at 1.82–2.06 Å
W ×1 at 0.9853 0.0189 0.2501; neighbours 6 O at 1.76–2.12 Å
W ×1 at 0.5024 0.4960 0.9982; neighbours 6 O at 1.84–2.07 Å
W ×1 at 0.5135 0.4947 0.4951; neighbours 6 O at 1.79–2.18 Å
O ×1 at 0.3190 0.8182 0.2857; neighbours 1 Te at 1.91 Å, 2 Li at 1.93–2.36 Å, 1 W at 2.10 Å
O ×1 at 0.3037 0.8034 0.7867; neighbours 1 Te at 1.91 Å, 2 Li at 2.05–2.28 Å, 1 W at 2.06 Å
O ×1 at 0.1258 0.9940 0.1292; neighbours 2 Li at 1.89–2.20 Å, 1 W at 1.93 Å, 1 Cr at 2.01 Å
O ×1 at 0.1162 0.9907 0.6347; neighbours 1 W at 1.82 Å, 1 Cr at 2.08 Å, 2 Li at 2.09–2.33 Å
O ×1 at 0.3250 0.2006 0.9707; neighbours 1 W at 1.84 Å, 2 Li at 1.95–2.43 Å, 1 Cr at 1.98 Å
O ×1 at 0.3142 0.1930 0.4791; neighbours 1 W at 1.91 Å, 2 Li at 1.94–2.11 Å, 1 Cr at 1.96 Å
O ×1 at 0.1156 0.3053 0.2957; neighbours 1 W at 1.76 Å, 1 Li at 1.92 Å
O ×1 at 0.1921 0.3132 0.7850; neighbours 1 W at 1.91 Å, 1 Te at 1.99 Å, 1 Li at 2.06 Å
O ×1 at 0.8056 0.3234 0.0261; neighbours 1 W at 1.86 Å, 1 Cr at 1.99 Å, 1 Li at 2.02 Å
O ×1 at 0.7929 0.3003 0.5376; neighbours 1 W at 1.90 Å, 2 Li at 1.96–2.16 Å, 1 Cr at 1.98 Å
O ×1 at 0.3655 0.5346 0.1151; neighbours 1 W at 1.87 Å, 1 Li at 1.96 Å, 1 Te at 2.01 Å
O ×1 at 0.3620 0.4853 0.6318; neighbours 1 Te at 1.84 Å, 2 Li at 2.00–2.37 Å, 1 W at 2.18 Å
O ×1 at 0.6308 0.5093 0.8668; neighbours 1 Te at 1.89 Å, 2 Li at 1.95–2.37 Å, 1 W at 2.07 Å
O ×1 at 0.6420 0.4908 0.3829; neighbours 1 W at 1.79 Å, 1 Li at 1.96 Å, 1 Te at 2.22 Å
O ×1 at 0.2135 0.7021 0.9665; neighbours 3 Li at 1.89–2.33 Å, 1 W at 1.92 Å, 1 Cr at 1.99 Å
O ×1 at 0.2050 0.6838 0.4792; neighbours 1 W at 1.89 Å, 2 Li at 1.96–2.18 Å, 1 Cr at 2.00 Å
O ×1 at 0.8084 0.6888 0.7189; neighbours 1 Te at 1.92 Å, 1 W at 2.03 Å, 2 Li at 2.08–2.48 Å
O ×1 at 0.8326 0.6558 0.2160; neighbours 1 Te at 1.89 Å, 2 Li at 1.96–2.44 Å, 1 W at 2.12 Å
O ×1 at 0.7047 0.8010 0.0202; neighbours 3 Li at 1.93–2.19 Å, 1 W at 1.94 Å, 1 Cr at 1.95 Å
O ×1 at 0.6955 0.7903 0.5364; neighbours 1 W at 1.89 Å, 2 Li at 1.95–2.15 Å, 1 Cr at 2.01 Å
O ×1 at 0.8935 0.9995 0.8699; neighbours 1 W at 1.86 Å, 1 Cr at 2.01 Å, 2 Li at 2.06–2.28 Å
O ×1 at 0.8779 0.9523 0.3725; neighbours 2 Li at 1.93–1.99 Å, 1 W at 1.96 Å, 1 Cr at 1.99 Å
O ×1 at 0.6844 0.1935 0.7191; neighbours 1 W at 1.90 Å, 1 Te at 1.97 Å, 1 Li at 2.12 Å
O ×1 at 0.6791 0.1144 0.2067; neighbours 1 W at 1.77 Å, 1 Li at 1.87 Å, 1 Te at 2.40 Å
Volume 202.3 Å³ per formula unit, formation energy -41.97 eV per formula unit

Li24Cr11TiO36
Space group P1 (No. 1), 72 atoms in the conventional cell
Cell: a = 4.988 Å, b = 10.371 Å, c = 12.779 Å, α = 112.80 °, β = 96.78 °, γ = 95.62 °
Li: neighbours 6 O at 2.00–2.25 Å
Ti: neighbours 6 O at 1.91–2.01 Å
Cr: neighbours 6 O at 1.82–1.99 Å
O: neighbours 0 to 1 Ti at 1.91–2.01 Å, 1 to 2 Cr at 1.82–1.99 Å, 4 Li at 2.00–2.25 Å
Volume 597.6 Å³ per formula unit, formation energy -164.83 eV per formula unit